Crystal structures of CdHo2Se4 (calculated, ±5 kJ/mol)

1) Fd-3m, 196.4 Å³ per formula unit, relative energy 0.0 kJ/mol
   Ho: 6 Se at 2.83 Å
   Cd: 4 Se at 2.65 Å
   Se: 1 Cd at 2.65 Å, 3 Ho at 2.83 Å
2) R3m, 197.4 Å³ per formula unit, relative energy 32.4 kJ/mol
   Ho: 4 to 6 Se at 2.69–2.86 Å
   Cd: 4 to 6 Se at 2.63–2.86 Å
   Se: 0 to 2 Cd at 2.63–2.86 Å, 2 to 4 Ho at 2.69–2.86 Å

Relaxed crystal structures (±1.2 kcal/mol per atom)

Ho2Cu2Cd
Space group P4/mbm (No. 127), 10 atoms in the conventional cell
Cell: a = 7.458 Å, c = 3.671 Å
Ho ×4 at 0.1743 0.6743 0.5000; neighbours 6 Cu at 2.84–2.89 Å, 4 Cd at 3.31 Å, 7 Ho at 3.67–3.90 Å
Cd ×2 at 0.5000 0.5000 0.0000; neighbours 4 Cu at 2.97 Å, 8 Ho at 3.31 Å
Cu ×4 at 0.6202 0.1202 0.0000; neighbours 1 Cu at 2.54 Å, 6 Ho at 2.84–2.89 Å, 2 Cd at 2.97 Å
Volume 102.1 Å³ per formula unit, formation energy -37 kcal/mol
Same arrangement of atoms: Yb2Au2In, Tb2Ni2Cd, Nd2Ni2Cd, Yb2Cu2In

BePt2Au
Space group Immm (No. 71), 8 atoms in the conventional cell
Cell: a = 2.786 Å, b = 4.466 Å, c = 8.830 Å
Be ×2 at 0.5000 0.5000 0.5000; neighbours 4 Pt at 2.28 Å, 4 Au at 2.63 Å
Pt ×4 at 0.5000 0.0000 0.7960; neighbours 2 Be at 2.28 Å, 6 Pt at 2.75–2.79 Å, 4 Au at 2.87–2.96 Å
Au ×2 at 0.5000 0.5000 0.0000; neighbours 4 Be at 2.63 Å, 2 Au at 2.79 Å, 8 Pt at 2.87–2.96 Å
Volume 54.9 Å³ per formula unit, formation energy -25 kcal/mol